## XPd (R-3m), X = Cr, Co, Ni and Cu (calculated, ±0.05 eV/atom)

| compound | a (Å) | c (Å) | volume per formula unit (Å³) | energy of formation (eV/atom) |
| --- | --- | --- | --- | --- |
| CrPd | 2.750 | 13.002 | 28.4 | 0.069 |
| CoPd | 2.662 | 12.741 | 26.1 | 0.028 |
| NiPd | 2.668 | 12.546 | 25.8 | 0.015 |
| CuPd | 2.689 | 12.658 | 26.4 | -0.112 |

---

## GPd (Pm-3m), G = Ti, Zr and Hf (±5 kJ/mol per atom)

{"compound": "TiPd", "a (Å)": "3.146", "G–Pd distance (Å)": "2.72", "energy of formation (kJ/mol)": "-95"}
{"compound": "ZrPd", "a (Å)": "3.313", "G–Pd distance (Å)": "2.87", "energy of formation (kJ/mol)": "-117"}
{"compound": "HfPd", "a (Å)": "3.287", "G–Pd distance (Å)": "2.85", "energy of formation (kJ/mol)": "-125"}

---

## Polymorphs of Mg2PdAg (±7 meV/atom)

1) P4/mmm, 66.4 Å³ per formula unit, relative energy 0 meV/atom
   Mg: 4 Pd at 2.72 Å, 4 Ag at 2.85 Å, 6 Mg at 3.05–3.49 Å
   Ag: 8 Mg at 2.85 Å, 4 Ag at 3.19 Å, 2 Pd at 3.27 Å
   Pd: 8 Mg at 2.72 Å, 4 Pd at 3.19 Å, 2 Ag at 3.27 Å

2) Fm-3m, 66.1 Å³ per formula unit, relative energy 8 meV/atom
   Mg: 4 Ag at 2.78 Å, 4 Pd at 2.78 Å, 6 Mg at 3.21 Å
   Ag: 8 Mg at 2.78 Å, 6 Pd at 3.21 Å
   Pd: 8 Mg at 2.78 Å, 6 Ag at 3.21 Å

---

## Crystal structures (±1.2 kcal/mol per atom)

### YPd2Ag
Space group I-4m2 (No. 119), 8 atoms in the conventional cell
Cell: a = 4.016 Å, c = 8.679 Å
Y ×2 at 0.5000 0.5000 0.0000; neighbours 8 Pd at 2.84–2.96 Å, 4 Ag at 2.96 Å, 4 Y at 4.02 Å
Ag ×2 at 0.5000 0.0000 0.7500; neighbours 8 Pd at 2.84–2.96 Å, 4 Y at 2.96 Å
Pd ×2 at 0.0000 0.5000 0.7500; neighbours 4 Ag at 2.84 Å, 4 Pd at 2.96 Å, 4 Y at 2.96 Å
Pd ×2 at 0.0000 0.0000 0.0000; neighbours 4 Y at 2.84 Å, 4 Ag at 2.96 Å, 4 Pd at 2.96 Å
Volume 70.0 Å³ per formula unit, formation energy -64 kcal/mol
Same arrangement of atoms: TaOs2In, WMnRu2, ScIr2Zn

### Ca7MgMn8O24
Space group Pm-3m (No. 221), 40 atoms in the conventional cell
Cell: a = 7.433 Å
Ca ×3 at 0.5000 0.0000 0.5000; neighbours 12 O at 2.62 Å
Ca ×3 at 0.5000 0.0000 0.0000; neighbours 12 O at 2.63–2.66 Å
Ca ×1 at 0.0000 0.0000 0.0000; neighbours 12 O at 2.64 Å
Mg ×1 at 0.5000 0.5000 0.5000
Mn ×8 at 0.2507 0.7493 0.2507; neighbours 6 O at 1.85 Å
O ×12 at 0.5000 0.7473 0.2527; neighbours 2 Mn at 1.85 Å, 3 Ca at 2.63–2.66 Å
O ×12 at 0.0000 0.7492 0.2508; neighbours 2 Mn at 1.86 Å, 4 Ca at 2.62–2.64 Å
Volume 410.7 Å³ per formula unit, formation energy -2222 kcal/mol

### SiO2
Space group P1 (No. 1), 36 atoms in the conventional cell
Cell: a = 5.330 Å, b = 12.642 Å, c = 12.702 Å, α = 114.99 °, β = 98.09 °, γ = 94.42 °
Si ×1 at 0.5750 0.4830 0.6514; neighbours 4 O at 1.60–1.63 Å
Si ×1 at 0.7867 0.8656 0.3780; neighbours 4 O at 1.61–1.63 Å
Si ×1 at 0.5692 0.5026 0.8844; neighbours 4 O at 1.62 Å
Si ×1 at 0.3232 0.8953 0.4730; neighbours 4 O at 1.60–1.65 Å, 1 Si at 2.31 Å
Si ×1 at 0.1628 0.5547 0.1333; neighbours 4 O at 1.60–1.65 Å, 1 Si at 2.31 Å
Si ×1 at 0.0400 0.5624 0.4396; neighbours 4 O at 1.62–1.69 Å, 1 Si at 2.37 Å
Si ×1 at 0.3948 0.0983 0.5772; neighbours 4 O at 1.60–1.65 Å, 1 Si at 2.31 Å
Si ×1 at 0.6887 0.6496 0.1627; neighbours 4 O at 1.61–1.63 Å
Si ×1 at 0.0719 0.4494 0.9299; neighbours 4 O at 1.60–1.65 Å, 1 Si at 2.31 Å
Si ×1 at 0.4934 0.5889 0.4664; neighbours 4 O at 1.62–1.69 Å, 1 Si at 2.37 Å
Si ×1 at 0.8868 0.1435 0.5234; neighbours 4 O at 1.62 Å
Si ×1 at 0.0105 0.3764 0.5441; neighbours 4 O at 1.60–1.63 Å
O ×1 at 0.1241 0.5912 0.0221; neighbours 2 Si at 1.65 Å
O ×1 at 0.3245 0.0056 0.4353; neighbours 2 Si at 1.65 Å
O ×1 at 0.6686 0.1760 0.6050; neighbours 2 Si at 1.60–1.63 Å
O ×1 at 0.2556 0.5043 0.3538; neighbours 2 Si at 1.67–1.69 Å
O ×1 at 0.2737 0.6748 0.5239; neighbours 2 Si at 1.67–1.69 Å
O ×1 at 0.1583 0.1680 0.6130; neighbours 2 Si at 1.60–1.63 Å
O ×1 at 0.0374 0.8247 0.4302; neighbours 2 Si at 1.60–1.62 Å
O ×1 at 0.8217 0.0071 0.4251; neighbours 2 Si at 1.61 Å
O ×1 at 0.5456 0.8209 0.4230; neighbours 2 Si at 1.60–1.63 Å
O ×1 at 0.7386 0.7925 0.2350; neighbours 2 Si at 1.62 Å
O ×1 at 0.3107 0.3906 0.5978; neighbours 2 Si at 1.61 Å
O ×1 at 0.7801 0.4127 0.8610; neighbours 2 Si at 1.60–1.63 Å
O ×1 at 0.9106 0.2358 0.4662; neighbours 2 Si at 1.62 Å
O ×1 at 0.9732 0.4546 0.4729; neighbours 2 Si at 1.60 Å
O ×1 at 0.2908 0.4219 0.8517; neighbours 2 Si at 1.60–1.63 Å
O ×1 at 0.9376 0.5998 0.2057; neighbours 2 Si at 1.61–1.63 Å
O ×1 at 0.7620 0.6060 0.4226; neighbours 2 Si at 1.64 Å
O ×1 at 0.5771 0.5592 0.7916; neighbours 2 Si at 1.62 Å
O ×1 at 0.1158 0.4131 0.0412; neighbours 2 Si at 1.65 Å
O ×1 at 0.5811 0.5563 0.5750; neighbours 2 Si at 1.60–1.62 Å
O ×1 at 0.4495 0.6037 0.2066; neighbours 2 Si at 1.60–1.62 Å
O ×1 at 0.4007 0.9880 0.6146; neighbours 2 Si at 1.65 Å
O ×1 at 0.6277 0.6014 0.0208; neighbours 2 Si at 1.61 Å
O ×1 at 0.8318 0.4221 0.6428; neighbours 2 Si at 1.62 Å
Volume 63.3 Å³ per formula unit, formation energy -202 kcal/mol

---

## Polymorphs of Mg16PdAl12 (±4 kcal/mol)

A) Cm, 563.6 Å³ per formula unit, energy above the lowest 0.0 kcal/mol; a = 10.421 Å, b = 14.568 Å, c = 9.014 Å, β = 124.5 °
   Mg: 4 to 12 Al at 2.83–3.26 Å, 4 to 7 Mg at 2.98–3.46 Å, 0 to 1 Pd at 2.76–3.16 Å
   Al: 0 to 1 Pd at 2.60–2.62 Å, 3 Al at 2.65–2.75 Å, 7 to 8 Mg at 2.83–3.26 Å
   Pd: 3 Al at 2.60–2.62 Å, 8 Mg at 2.76–3.16 Å
B) R3m, 563.4 Å³ per formula unit, energy above the lowest 11.1 kcal/mol; a = 14.575 Å, c = 9.187 Å
   Mg: 0 to 1 Pd at 2.59–3.00 Å, 5 to 9 Al at 2.85–3.19 Å, 3 to 7 Mg at 2.97–3.37 Å
   Al: 3 Al at 2.66–2.77 Å, 7 to 8 Mg at 2.85–3.19 Å, 0 to 1 Pd at 2.78 Å
   Pd: 4 Mg at 2.59–3.00 Å, 6 Al at 2.78 Å

---

## Crystal structures (±5 kJ/mol per atom)

Pd3Al
Space group Pm-3m (No. 221), 4 atoms in the conventional cell
Cell: a = 3.842 Å
Al ×1 at 0.0000 0.0000 0.0000; neighbours 12 Pd at 2.72 Å
Pd ×3 at 0.0000 0.5000 0.5000; neighbours 8 Pd at 2.72 Å, 4 Al at 2.72 Å
Volume 56.7 Å³ per formula unit, formation energy -245 kJ/mol

RbCu3Ta7O21
Space group Cm (No. 8), 128 atoms in the conventional cell
Cell: a = 28.035 Å, b = 7.456 Å, c = 7.560 Å, β = 90.02 °
Rb ×2 at 0.0048 0.0000 0.9975; neighbours 12 O at 3.06–3.71 Å
Rb ×2 at 0.4986 0.5000 0.4978; neighbours 14 O at 3.10–3.74 Å
Ta ×4 at 0.2503 0.2462 0.7506; neighbours 6 O at 1.93–2.01 Å
Ta ×4 at 0.2502 0.7539 0.2503; neighbours 6 O at 1.93–2.01 Å
Ta ×2 at 0.0010 0.5000 0.7418; neighbours 6 O at 1.87–2.01 Å
Ta ×2 at 0.4999 0.0000 0.2353; neighbours 6 O at 1.85–2.01 Å
Ta ×4 at 0.1132 0.2525 0.7478; neighbours 6 O at 1.88–2.12 Å
Ta ×4 at 0.3877 0.2526 0.7493; neighbours 6 O at 1.87–2.14 Å
Ta ×4 at 0.1131 0.7474 0.2537; neighbours 6 O at 1.88–2.12 Å
Ta ×4 at 0.3876 0.7472 0.2523; neighbours 6 O at 1.87–2.14 Å
Cu ×2 at 0.3215 0.0000 0.0006; neighbours 4 O at 1.92–1.96 Å
Cu ×2 at 0.1832 0.5000 0.0007; neighbours 4 O at 1.94–2.09 Å
Cu ×2 at 0.1837 0.0000 0.5004; neighbours 4 O at 1.97 Å
Cu ×2 at 0.3196 0.5000 0.5008; neighbours 4 O at 2.09 Å
Cu ×2 at 0.3188 0.0000 0.5007; neighbours 4 O at 1.98–2.07 Å
Cu ×2 at 0.1810 0.0000 0.0006; neighbours 4 O at 1.94–2.09 Å
O ×2 at 0.0985 0.0000 0.7156; neighbours 2 Ta at 1.94 Å, 2 Rb at 3.25–3.38 Å
O ×2 at 0.3997 0.5000 0.6868; neighbours 2 Ta at 1.93 Å, 1 Rb at 3.12 Å
O ×2 at 0.0986 0.0000 0.2859; neighbours 2 Ta at 1.94 Å, 2 Rb at 3.23–3.41 Å
O ×2 at 0.3996 0.5000 0.3156; neighbours 2 Ta at 1.93 Å, 1 Rb at 3.10 Å
O ×4 at 0.1090 0.3039 0.5006; neighbours 2 Ta at 1.91 Å
O ×4 at 0.3714 0.1766 0.5008; neighbours 1 Cu at 1.98 Å, 2 Ta at 2.01 Å
O ×4 at 0.1846 0.1834 0.6875; neighbours 2 Ta at 1.96–2.12 Å, 1 Cu at 1.97 Å
O ×4 at 0.3148 0.3311 0.7201; neighbours 2 Ta at 1.93–2.14 Å, 1 Cu at 2.09 Å
O ×4 at 0.1846 0.8166 0.3134; neighbours 2 Ta at 1.96–2.12 Å, 1 Cu at 1.97 Å
O ×4 at 0.3147 0.6688 0.2813; neighbours 2 Ta at 1.93–2.14 Å, 1 Cu at 2.09 Å
O ×2 at 0.4841 0.0000 0.9971; neighbours 2 Ta at 1.85–1.99 Å
O ×2 at 0.3673 0.0000 0.8125; neighbours 1 Cu at 1.92 Å, 2 Ta at 2.03 Å
O ×2 at 0.1359 0.5000 0.8130; neighbours 1 Cu at 1.94 Å, 2 Ta at 2.01 Å
O ×2 at 0.3671 0.0000 0.1893; neighbours 1 Cu at 1.92 Å, 2 Ta at 2.03 Å
O ×2 at 0.1359 0.5000 0.1884; neighbours 1 Cu at 1.94 Å, 2 Ta at 2.01 Å
O ×4 at 0.1329 0.1874 0.0006; neighbours 1 Cu at 1.94 Å, 2 Ta at 2.05 Å
O ×4 at 0.3839 0.2980 0.0009; neighbours 2 Ta at 1.93 Å, 1 Rb at 3.71 Å
O ×4 at 0.0491 0.3122 0.7934; neighbours 2 Ta at 1.88–1.98 Å, 2 Rb at 3.06–3.52 Å
O ×4 at 0.4522 0.1958 0.7244; neighbours 2 Ta at 1.87–2.01 Å, 2 Rb at 3.13–3.40 Å
O ×4 at 0.0491 0.6885 0.2059; neighbours 2 Ta at 1.88–1.98 Å, 2 Rb at 3.07–3.50 Å
O ×4 at 0.4521 0.8042 0.2764; neighbours 2 Ta at 1.87–2.01 Å, 2 Rb at 3.11–3.43 Å
O ×2 at 0.2756 0.0000 0.8047; neighbours 1 Cu at 1.96 Å, 2 Ta at 2.01 Å
O ×2 at 0.2320 0.5000 0.7913; neighbours 2 Ta at 1.98 Å, 1 Cu at 2.09 Å
O ×2 at 0.2756 0.0000 0.1963; neighbours 1 Cu at 1.96 Å, 2 Ta at 2.01 Å
O ×2 at 0.2320 0.5000 0.2092; neighbours 2 Ta at 1.98 Å, 1 Cu at 2.09 Å
O ×2 at 0.0110 0.5000 0.4975; neighbours 2 Ta at 1.87–2.01 Å, 2 Rb at 3.74 Å
O ×4 at 0.2613 0.1736 0.5005; neighbours 2 Ta at 1.99 Å, 1 Cu at 2.07 Å
O ×4 at 0.2295 0.2131 0.0004; neighbours 2 Ta at 1.99 Å, 1 Cu at 2.09 Å
Volume 395.0 Å³ per formula unit, formation energy -7986 kJ/mol

---

## QPdAl (Pnma), Q = Sm, Tb, Dy, Ho, Er and Tm (±0.05 eV/atom)

compound	a (Å)	b (Å)	c (Å)	volume per formula unit (Å³)	formation energy from the elements (eV/atom)
SmPdAl	6.987	4.445	7.773	60.3	-0.882
TbPdAl	6.910	4.403	7.725	58.8	-0.905
DyPdAl	6.874	4.385	7.714	58.1	-0.920
HoPdAl	6.828	4.374	7.715	57.6	-0.930
ErPdAl	6.799	4.365	7.703	57.2	-0.935
TmPdAl	6.777	4.355	7.700	56.8	-0.932

---

## APdAl (P-62m), A = Ce, Pr, Nd and Gd (±5 kJ/mol per atom)

compound  a (Å)  c (Å)  volume per formula unit (Å³)  A–Pd distance (Å)  energy of formation (kJ/mol)
CePdAl    7.200  4.147  62.1                          2.99               -250
PrPdAl    7.192  4.173  62.3                          3.00               -247
NdPdAl    7.177  4.144  61.6                          2.99               -248
GdPdAl    7.135  4.060  59.7                          2.95               -254